Crystal structures (computed, machine-learned potential, ±1.2 kcal/mol per atom)

YCoC2
Space group Amm2 (No. 38), 8 atoms in the conventional cell
Cell: a = 3.516 Å, b = 4.504 Å, c = 6.015 Å
Y ×2 at 0.5000 0.5000 0.4977; neighbours 8 C at 2.62–2.64 Å, 8 Co at 2.90–4.10 Å, 8 Y at 3.52–4.50 Å
Co ×2 at 0.0000 0.5000 0.1132; neighbours 4 C at 1.94–1.98 Å, 8 Y at 2.90–4.10 Å
C ×4 at 0.0000 0.3474 0.8046; neighbours 1 C at 1.37 Å, 2 Co at 1.94–1.98 Å, 4 Y at 2.62–2.64 Å
Volume 47.6 Å³ per formula unit, formation energy -39 kcal/mol

---

K5Na3Ta2Nb6O24
Space group Cm (No. 8), 80 atoms in the conventional cell
Cell: a = 11.289 Å, b = 11.245 Å, c = 7.942 Å, β = 90.27 °
K ×2 at 0.7478 0.5000 0.0032; neighbours 12 O at 2.74–2.93 Å
K ×4 at 0.9969 0.2504 0.0032; neighbours 12 O at 2.74–2.95 Å
K ×2 at 0.2472 0.5000 0.0027; neighbours 12 O at 2.74–2.93 Å
K ×2 at 0.2474 0.5000 0.5018; neighbours 12 O at 2.72–2.94 Å
Na ×2 at 0.7329 0.5000 0.5114; neighbours 11 O at 2.54–3.03 Å
Na ×4 at 0.9819 0.2501 0.5117; neighbours 11 O at 2.52–3.04 Å
Ta ×2 at 0.4932 0.5000 0.2547; neighbours 6 O at 1.90–2.09 Å
Ta ×2 at 0.4931 0.5000 0.7517; neighbours 6 O at 1.90–2.09 Å
Nb ×4 at 0.2409 0.7498 0.2620; neighbours 6 O at 1.87–2.13 Å
Nb ×4 at 0.2405 0.7493 0.7580; neighbours 6 O at 1.87–2.12 Å
Nb ×2 at 0.9895 0.5000 0.2615; neighbours 6 O at 1.87–2.13 Å
Nb ×2 at 0.9889 0.5000 0.7565; neighbours 6 O at 1.87–2.13 Å
O ×4 at 0.6311 0.6237 0.2499; neighbours 1 Nb at 1.89 Å, 1 Ta at 2.09 Å, 2 K at 2.74–2.85 Å, 2 Na at 2.75–3.04 Å
O ×4 at 0.6308 0.6235 0.7409; neighbours 1 Nb at 1.90 Å, 1 Ta at 2.09 Å, 2 Na at 2.57–2.85 Å, 2 K at 2.83–2.95 Å
O ×4 at 0.8808 0.3749 0.2482; neighbours 2 Nb at 1.87–2.12 Å, 2 K at 2.74–2.83 Å, 2 Na at 2.76–3.03 Å
O ×4 at 0.8801 0.3750 0.7400; neighbours 2 Nb at 1.87–2.12 Å, 2 Na at 2.57–2.83 Å, 2 K at 2.84–2.93 Å
O ×4 at 0.8810 0.8742 0.2493; neighbours 1 Ta at 1.90 Å, 1 Nb at 2.11 Å, 3 K at 2.74–2.89 Å, 1 Na at 2.75 Å
O ×4 at 0.8811 0.8737 0.7426; neighbours 1 Ta at 1.90 Å, 1 Nb at 2.11 Å, 1 Na at 2.57 Å, 3 K at 2.81–2.93 Å
O ×4 at 0.1304 0.6262 0.2472; neighbours 2 Nb at 1.87–2.13 Å, 3 K at 2.75–2.82 Å, 1 Na at 3.03 Å
O ×4 at 0.1291 0.6266 0.7429; neighbours 2 Nb at 1.87–2.13 Å, 3 K at 2.74–2.91 Å, 1 Na at 2.83 Å
O ×2 at 0.5054 0.5000 0.9963; neighbours 2 Ta at 1.95–2.06 Å, 4 K at 2.74–2.92 Å
O ×2 at 0.5079 0.5000 0.4972; neighbours 2 Ta at 1.93–2.03 Å, 3 Na at 2.54–2.83 Å, 1 K at 2.94 Å
O ×4 at 0.7545 0.2514 0.9945; neighbours 2 Nb at 1.88–2.13 Å, 4 K at 2.74–2.91 Å
O ×4 at 0.7588 0.2517 0.4963; neighbours 2 Nb at 1.87–2.09 Å, 2 Na at 2.52–2.81 Å, 1 K at 2.83 Å
O ×2 at 0.0041 0.5000 0.9937; neighbours 2 Nb at 1.89–2.13 Å, 4 K at 2.74–2.89 Å
O ×2 at 0.0067 0.5000 0.4959; neighbours 2 Nb at 1.87–2.08 Å, 1 K at 2.72 Å, 2 Na at 2.83 Å
Volume 504.1 Å³ per formula unit, formation energy -2565 kcal/mol

---

MgV4O7F5
Space group P1 (No. 1), 17 atoms in the conventional cell
Cell: a = 5.078 Å, b = 5.331 Å, c = 8.707 Å, α = 106.34 °, β = 90.05 °, γ = 118.26 °
Mg ×1 at 0.5566 0.1217 0.8577; neighbours 4 O at 1.96–2.20 Å, 2 F at 2.04–2.08 Å
V ×1 at 0.7648 0.4722 0.2635; neighbours 4 O at 1.62–2.19 Å, 2 F at 1.95 Å
V ×1 at 0.5169 0.9612 0.5082; neighbours 4 O at 1.62–2.12 Å, 2 F at 1.95–2.16 Å
V ×1 at 0.2173 0.4508 0.7422; neighbours 3 O at 1.66–2.09 Å, 3 F at 1.87–2.12 Å
V ×1 at 0.9664 0.9958 0.0284; neighbours 3 O at 1.61–2.38 Å, 3 F at 1.92–2.04 Å
O ×1 at 0.7859 0.7656 0.1260; neighbours 2 V at 1.61–2.19 Å
O ×1 at 0.7276 0.2678 0.3777; neighbours 2 V at 1.62–2.12 Å
O ×1 at 0.8191 0.2628 0.0634; neighbours 2 V at 1.86–1.89 Å, 1 Mg at 1.96 Å
O ×1 at 0.8026 0.2612 0.6862; neighbours 2 V at 1.84–1.86 Å, 1 Mg at 2.02 Å
O ×1 at 0.2992 0.7693 0.6266; neighbours 2 V at 1.69–2.09 Å, 1 Mg at 2.20 Å
O ×1 at 0.2644 0.2822 0.8654; neighbours 2 V at 1.66–2.38 Å, 1 Mg at 2.03 Å
O ×1 at 0.6867 0.7748 0.4287; neighbours 2 V at 1.62–2.03 Å
F ×1 at 0.3005 0.2339 0.5582; neighbours 2 V at 1.87–2.16 Å
F ×1 at 0.3334 0.2767 0.1782; neighbours 2 V at 1.92–1.96 Å
F ×1 at 0.1966 0.7611 0.3221; neighbours 2 V at 1.95 Å
F ×1 at 0.1976 0.7905 0.9161; neighbours 2 V at 2.04–2.05 Å, 1 Mg at 2.04 Å
F ×1 at 0.6770 0.7898 0.8227; neighbours 2 V at 1.98–2.12 Å, 1 Mg at 2.08 Å
Volume 196.7 Å³ per formula unit, formation energy -1068 kcal/mol

---

AuTeBr8
Space group P-1 (No. 2), 20 atoms in the conventional cell
Cell: a = 7.840 Å, b = 8.870 Å, c = 9.812 Å, α = 86.45 °, β = 72.14 °, γ = 83.39 °
Te ×2 at 0.6092 0.2591 0.7287; neighbours 3 Br at 2.48 Å
Au ×2 at 0.9978 0.1063 0.3136; neighbours 4 Br at 2.41–2.44 Å
Br ×2 at 0.2890 0.0779 0.3586; neighbours 1 Au at 2.44 Å
Br ×2 at 0.9206 0.3323 0.4584; neighbours 1 Au at 2.44 Å
Br ×2 at 0.0742 0.8867 0.1626; neighbours 1 Au at 2.43 Å
Br ×2 at 0.7117 0.1445 0.2661; neighbours 1 Au at 2.41 Å
Br ×2 at 0.3730 0.3258 0.6094; neighbours 1 Te at 2.48 Å
Br ×2 at 0.6334 0.5200 0.7939; neighbours 1 Te at 2.48 Å
Br ×2 at 0.3924 0.1878 0.9608; neighbours 1 Te at 2.48 Å
Br ×2 at 0.9140 0.4100 0.0704; neighbours 1 Br at 2.31 Å
Volume 322.4 Å³ per formula unit, formation energy -50 kcal/mol

---

Dy2Tl
Space group P6_3/mmc (No. 194), 6 atoms in the conventional cell
Cell: a = 5.322 Å, c = 6.626 Å
Dy ×2 at 0.0000 0.0000 0.0000; neighbours 8 Dy at 3.31–3.49 Å, 6 Tl at 3.49 Å
Dy ×2 at 0.3333 0.6667 0.7500; neighbours 5 Tl at 3.07–3.31 Å, 12 Dy at 3.49–4.52 Å
Tl ×2 at 0.3333 0.6667 0.2500; neighbours 11 Dy at 3.07–3.49 Å
Volume 81.3 Å³ per formula unit, formation energy -30 kcal/mol
Same arrangement of atoms: Mn2Ge, Pr2In, Co2Ge, Ho2In

---

Ni7Ga2Ge2
Space group P-6m2 (No. 187), 11 atoms in the conventional cell
Cell: a = 3.959 Å, c = 9.902 Å
Ga ×1 at 0.6667 0.3333 0.0000; neighbours 11 Ni at 2.29–2.60 Å
Ga ×1 at 0.6667 0.3333 0.5000; neighbours 8 Ni at 2.46–2.60 Å
Ni ×2 at 0.0000 0.0000 0.1256; neighbours 8 Ni at 2.47–2.60 Å, 3 Ga at 2.60 Å, 3 Ge at 2.65 Å
Ni ×2 at 0.0000 0.0000 0.6246; neighbours 5 Ni at 2.47–2.59 Å, 3 Ge at 2.55 Å, 3 Ga at 2.60 Å
Ni ×2 at 0.6667 0.3333 0.2517; neighbours 3 Ge at 2.29 Å, 2 Ga at 2.46–2.49 Å, 6 Ni at 2.59 Å
Ni ×1 at 0.3333 0.6667 0.0000; neighbours 3 Ga at 2.29 Å, 2 Ge at 2.58 Å, 6 Ni at 2.60 Å
Ge ×2 at 0.3333 0.6667 0.2604; neighbours 10 Ni at 2.29–2.65 Å
Volume 134.4 Å³ per formula unit, formation energy -86 kcal/mol

---

Li12Co3VC4P4O28
Space group Pm (No. 6), 52 atoms in the conventional cell
Cell: a = 8.356 Å, b = 6.372 Å, c = 9.786 Å, β = 96.18 °
Li ×1 at 0.8974 0.5000 0.3992; neighbours 4 O at 1.87–2.09 Å
Li ×1 at 0.8963 0.5000 0.8998; neighbours 4 O at 1.87–2.09 Å
Li ×2 at 0.7283 0.7328 0.1330; neighbours 5 O at 2.10–2.17 Å
Li ×2 at 0.7260 0.7332 0.6331; neighbours 5 O at 2.09–2.17 Å
Li ×2 at 0.2739 0.2290 0.3654; neighbours 5 O at 2.09–2.18 Å
Li ×2 at 0.2731 0.2318 0.8679; neighbours 5 O at 2.09–2.18 Å
Li ×1 at 0.1040 0.0000 0.1008; neighbours 4 O at 1.87–2.09 Å
Li ×1 at 0.1040 0.0000 0.6012; neighbours 4 O at 1.86–2.07 Å
V ×1 at 0.3264 0.5000 0.6050; neighbours 6 O at 2.03–2.18 Å
Co ×1 at 0.6688 0.0000 0.3933; neighbours 6 O at 2.02–2.24 Å
Co ×1 at 0.6682 0.0000 0.8932; neighbours 6 O at 2.02–2.24 Å
Co ×1 at 0.3325 0.5000 0.1067; neighbours 6 O at 2.02–2.24 Å
P ×1 at 0.5908 0.5000 0.3660; neighbours 4 O at 1.52–1.54 Å
P ×1 at 0.5897 0.5000 0.8660; neighbours 4 O at 1.52–1.54 Å
P ×1 at 0.4109 0.0000 0.1334; neighbours 4 O at 1.52–1.55 Å
P ×1 at 0.4100 0.0000 0.6336; neighbours 4 O at 1.52–1.54 Å
C ×1 at 0.9604 0.0000 0.3365; neighbours 3 O at 1.28–1.29 Å
C ×1 at 0.9601 0.0000 0.8369; neighbours 3 O at 1.28–1.29 Å
C ×1 at 0.0408 0.5000 0.1639; neighbours 3 O at 1.28–1.30 Å
C ×1 at 0.0370 0.5000 0.6652; neighbours 3 O at 1.28–1.29 Å
O ×1 at 0.9329 0.0000 0.4622; neighbours 1 C at 1.28 Å, 1 Li at 1.86 Å, 1 Co at 2.24 Å
O ×1 at 0.8974 0.5000 0.1992; neighbours 1 C at 1.28 Å, 3 Li at 1.96–2.10 Å
O ×1 at 0.9321 0.0000 0.9624; neighbours 1 C at 1.28 Å, 1 Li at 1.87 Å, 1 Co at 2.24 Å
O ×1 at 0.8368 0.0000 0.2446; neighbours 1 C at 1.29 Å, 1 Co at 2.13 Å, 2 Li at 2.17 Å
O ×1 at 0.8933 0.5000 0.6981; neighbours 1 C at 1.28 Å, 3 Li at 1.97–2.09 Å
O ×1 at 0.8369 0.0000 0.7445; neighbours 1 C at 1.29 Å, 1 Co at 2.13 Å, 2 Li at 2.17 Å
O ×2 at 0.6962 0.6876 0.4192; neighbours 1 P at 1.54 Å, 1 Co at 2.02 Å, 2 Li at 2.09 Å
O ×2 at 0.6952 0.6875 0.9192; neighbours 1 P at 1.54 Å, 1 Co at 2.02 Å, 2 Li at 2.09 Å
O ×1 at 0.5758 0.0000 0.0817; neighbours 1 P at 1.52 Å, 1 Co at 2.08 Å, 2 Li at 2.15 Å
O ×1 at 0.5682 0.5000 0.2073; neighbours 1 P at 1.54 Å, 1 Co at 2.10 Å, 2 Li at 2.17 Å
O ×1 at 0.5750 0.0000 0.5818; neighbours 1 P at 1.52 Å, 1 Co at 2.08 Å, 2 Li at 2.14 Å
O ×1 at 0.5676 0.5000 0.7072; neighbours 1 P at 1.54 Å, 1 V at 2.15 Å, 2 Li at 2.17 Å
O ×1 at 0.4332 0.0000 0.2922; neighbours 1 P at 1.55 Å, 1 Co at 2.11 Å, 2 Li at 2.15 Å
O ×1 at 0.4260 0.5000 0.4177; neighbours 1 P at 1.52 Å, 1 V at 2.09 Å, 2 Li at 2.17 Å
O ×1 at 0.4327 0.0000 0.7924; neighbours 1 P at 1.54 Å, 1 Co at 2.10 Å, 2 Li at 2.17 Å
O ×1 at 0.4245 0.5000 0.9174; neighbours 1 P at 1.52 Å, 1 Co at 2.08 Å, 2 Li at 2.15 Å
O ×2 at 0.3053 0.8124 0.0806; neighbours 1 P at 1.54 Å, 1 Co at 2.02 Å, 2 Li at 2.09 Å
O ×2 at 0.3035 0.1849 0.5798; neighbours 1 P at 1.54 Å, 1 V at 2.03 Å, 2 Li at 2.07–2.10 Å
O ×1 at 0.1642 0.5000 0.2560; neighbours 1 C at 1.30 Å, 1 Co at 2.13 Å, 2 Li at 2.18 Å
O ×1 at 0.1037 0.0000 0.3007; neighbours 1 C at 1.28 Å, 3 Li at 1.96–2.09 Å
O ×1 at 0.1593 0.5000 0.7582; neighbours 1 C at 1.29 Å, 1 V at 2.16 Å, 2 Li at 2.18 Å
O ×1 at 0.0686 0.5000 0.0382; neighbours 1 C at 1.28 Å, 1 Li at 1.87 Å, 1 Co at 2.24 Å
O ×1 at 0.1036 0.0000 0.8017; neighbours 1 C at 1.28 Å, 3 Li at 1.96–2.10 Å
O ×1 at 0.0682 0.5000 0.5398; neighbours 1 C at 1.28 Å, 1 Li at 1.87 Å, 1 V at 2.18 Å
Volume 518.0 Å³ per formula unit, formation energy -2673 kcal/mol

---

Sr5U5O19
Space group P1 (No. 1), 29 atoms in the conventional cell
Cell: a = 6.823 Å, b = 7.654 Å, c = 8.644 Å, α = 99.51 °, β = 97.46 °, γ = 107.30 °
Sr ×1 at 0.8024 0.1049 0.6038; neighbours 8 O at 2.48–2.84 Å
Sr ×1 at 0.3808 0.2933 0.7980; neighbours 8 O at 2.44–2.79 Å
Sr ×1 at 0.6095 0.7036 0.2043; neighbours 8 O at 2.50–2.66 Å
Sr ×1 at 0.9961 0.5002 0.9971; neighbours 8 O at 2.45–2.74 Å
Sr ×1 at 0.2065 0.9033 0.3889; neighbours 7 O at 2.46–2.55 Å
U ×1 at 0.7799 0.6000 0.6019; neighbours 7 O at 1.96–2.51 Å
U ×1 at 0.5948 0.1985 0.1911; neighbours 8 O at 1.97–3.03 Å
U ×1 at 0.9967 0.0066 0.0019; neighbours 8 O at 2.00–2.92 Å
U ×1 at 0.4119 0.8065 0.8135; neighbours 7 O at 1.96–2.30 Å
U ×1 at 0.2047 0.3860 0.3900; neighbours 7 O at 1.97–2.32 Å
O ×1 at 0.3284 0.0352 0.9608; neighbours 3 U at 2.25–2.39 Å, 1 Sr at 2.58 Å
O ×1 at 0.4336 0.9781 0.6654; neighbours 1 U at 1.97 Å, 3 Sr at 2.55–2.64 Å
O ×1 at 0.0313 0.2028 0.8710; neighbours 1 U at 2.00 Å, 3 Sr at 2.45–2.48 Å
O ×1 at 0.7242 0.4043 0.7261; neighbours 1 U at 1.96 Å, 3 Sr at 2.44–2.64 Å
O ×1 at 0.1570 0.1934 0.5203; neighbours 1 U at 1.98 Å, 3 Sr at 2.46–2.54 Å
O ×1 at 0.3672 0.6126 0.9405; neighbours 1 U at 1.96 Å, 3 Sr at 2.50–2.58 Å
O ×1 at 0.9389 0.2543 0.1810; neighbours 3 U at 2.24–2.40 Å, 1 Sr at 2.63 Å
O ×1 at 0.9353 0.4293 0.4757; neighbours 3 U at 2.16–3.03 Å, 1 Sr at 2.84 Å
O ×1 at 0.7466 0.8385 0.7737; neighbours 3 U at 2.24–2.33 Å, 1 Sr at 2.67 Å
O ×1 at 0.5534 0.4390 0.3748; neighbours 3 U at 2.25–2.33 Å, 1 Sr at 2.66 Å
O ×1 at 0.4076 0.5690 0.6193; neighbours 3 U at 2.24–2.51 Å, 1 Sr at 2.79 Å
O ×1 at 0.2566 0.1516 0.2265; neighbours 3 U at 2.24–2.32 Å, 1 Sr at 2.51 Å
O ×1 at 0.0712 0.7175 0.7747; neighbours 3 U at 2.17–2.92 Å, 1 Sr at 2.74 Å
O ×1 at 0.6313 0.3909 0.0624; neighbours 1 U at 1.97 Å, 3 Sr at 2.52–2.56 Å
O ×1 at 0.8554 0.7931 0.4758; neighbours 1 U at 1.97 Å, 3 Sr at 2.55–2.61 Å
O ×1 at 0.2492 0.5959 0.2786; neighbours 1 U at 1.97 Å, 3 Sr at 2.50–2.65 Å
O ×1 at 0.9613 0.8004 0.1211; neighbours 1 U at 2.00 Å, 3 Sr at 2.46–2.53 Å
O ×1 at 0.5747 0.0205 0.3360; neighbours 1 U at 1.99 Å, 3 Sr at 2.48–2.60 Å
O ×1 at 0.6574 0.9583 0.0340; neighbours 3 U at 2.25–2.29 Å, 1 Sr at 2.60 Å
Volume 417.3 Å³ per formula unit, formation energy -2373 kcal/mol

Crystal structure (±0.03 eV per atom)

CsAlF4
Space group I4/mcm (No. 140), 120 atoms in the conventional cell
Cell: a = 11.749 Å, c = 13.233 Å
Cs ×16 at 0.6601 0.8399 0.1836; neighbours 13 F at 2.75–3.61 Å
Cs ×4 at 0.5000 0.5000 0.2500; neighbours 16 F at 3.05–3.79 Å
Al ×16 at 0.2082 0.0756 0.5000; neighbours 6 F at 1.75–1.88 Å
Al ×4 at 0.0000 0.5000 0.0000; neighbours 6 F at 1.75–1.82 Å
F ×8 at 0.5000 0.0000 0.1319; neighbours 1 Al at 1.75 Å, 4 Cs at 2.75–3.61 Å
F ×8 at 0.7837 0.2837 0.5000; neighbours 2 Al at 1.88 Å, 2 Cs at 3.18 Å
F ×32 at 0.5772 0.2903 0.8678; neighbours 1 Al at 1.75 Å, 4 Cs at 3.04–3.25 Å
F ×16 at 0.3452 0.0006 0.0000; neighbours 2 Al at 1.82–1.84 Å, 2 Cs at 3.07 Å
F ×16 at 0.1428 0.0681 0.0000; neighbours 2 Al at 1.83–1.85 Å, 4 Cs at 3.53–3.79 Å
Volume 91.3 Å³ per formula unit, formation energy -22.15 eV per formula unit